## Relaxed crystal structures (computed, machine-learned potential, ±1.2 kcal/mol per atom)

### BaCoN2
Space group Cmce (No. 64), 32 atoms in the conventional cell
Cell: a = 5.745 Å, b = 11.188 Å, c = 7.661 Å
Ba ×8; neighbours 10 N at 2.72–3.56 Å
Co ×8; neighbours 4 N at 1.77–1.90 Å, 1 Co at 2.41 Å
N ×8; neighbours 2 Co at 1.83–1.90 Å, 4 Ba at 2.72–2.93 Å
N ×8; neighbours 2 Co at 1.77 Å, 6 Ba at 2.86–3.56 Å
Volume 61.5 Å³ per formula unit, formation energy −22 kcal/mol

### Ba3Co2N4
Space group C2/c (No. 15), 36 atoms in the conventional cell
Cell: a = 11.714 Å, b = 8.932 Å, c = 5.770 Å, β = 95.05 °
Ba ×8; neighbours 7 N at 2.65–3.19 Å
Ba ×4; neighbours 6 N at 2.68–2.94 Å
Co ×8; neighbours 4 N at 1.91–1.97 Å, 1 Co at 2.47 Å
N ×8; neighbours 2 Co at 1.92–1.95 Å, 5 Ba at 2.74–3.14 Å
N ×8; neighbours 2 Co at 1.91–1.97 Å, 5 Ba at 2.65–3.19 Å
Volume 150.3 Å³ per formula unit, formation energy −52 kcal/mol

### Ba3Co2N12O24
Space group Pn-3m (No. 224), 82 atoms in the conventional cell
Cell: a = 10.730 Å
Ba ×6; neighbours 8 O at 2.74 Å
Co ×4; neighbours 6 N at 1.97 Å
N ×24; neighbours 2 O at 1.23 Å, 1 Co at 1.97 Å
O ×48; neighbours 1 N at 1.23 Å, 1 Ba at 2.74 Å
Volume 617.7 Å³ per formula unit, formation energy −695 kcal/mol

### Ba3CoNb2O9
Space group P-3m1 (No. 164), 15 atoms in the conventional cell
Cell: a = 5.751 Å, c = 7.065 Å
Ba ×1; neighbours 12 O at 2.86 Å
Ba ×2; neighbours 12 O at 2.88–2.90 Å
Nb ×2; neighbours 6 O at 1.92–2.08 Å
Co ×1; neighbours 6 O at 2.11 Å
O ×3; neighbours 2 Nb at 2.08 Å, 4 Ba at 2.88 Å
O ×6; neighbours 1 Nb at 1.92 Å, 1 Co at 2.11 Å, 4 Ba at 2.86–2.90 Å
Volume 202.4 Å³ per formula unit, formation energy −1043 kcal/mol

### Ba8CoNb6O24
Space group P-3m1 (No. 164), 39 atoms in the conventional cell
Cell: a = 5.764 Å, c = 18.804 Å
Ba ×2; neighbours 12 O at 2.70–2.97 Å
Ba ×2; neighbours 12 O at 2.88 Å
Ba ×2; neighbours 12 O at 2.74–3.23 Å
Ba ×2; neighbours 12 O at 2.84–2.88 Å
Nb ×2; neighbours 6 O at 1.84–2.24 Å
Nb ×2; neighbours 6 O at 1.93–2.07 Å
Nb ×2; neighbours 6 O at 1.92–2.09 Å
Co ×1; neighbours 6 O at 2.12 Å
O ×6; neighbours 2 Nb at 1.93–2.24 Å, 4 Ba at 2.84–3.23 Å
O ×6; neighbours 1 Nb at 1.84 Å, 4 Ba at 2.70–2.92 Å
O ×6; neighbours 2 Nb at 2.07 Å, 4 Ba at 2.88–2.97 Å
O ×6; neighbours 1 Nb at 1.92 Å, 1 Co at 2.12 Å, 4 Ba at 2.84–2.89 Å
Volume 541.1 Å³ per formula unit, formation energy −2836 kcal/mol

### Ba6CoNb9O30
Space group Cmm2 (No. 35), 92 atoms in the conventional cell
Cell: a = 17.691 Å, b = 17.743 Å, c = 4.011 Å
Ba ×4; neighbours 15 O at 2.78–3.47 Å
Ba ×4; neighbours 15 O at 2.74–3.50 Å
Ba ×4; neighbours 12 O at 2.73–2.86 Å
Nb ×8; neighbours 6 O at 1.82–2.15 Å
Nb ×8; neighbours 6 O at 1.85–2.17 Å
Nb ×2; neighbours 6 O at 1.82–2.19 Å
Co ×2; neighbours 6 O at 1.75–2.26 Å
O ×8; neighbours 2 Nb at 1.95 Å, 2 Ba at 2.90–2.92 Å
O ×8; neighbours 1 Nb at 1.82 Å, 1 Co at 2.02 Å, 2 Ba at 2.78–2.80 Å
O ×4; neighbours 2 Nb at 2.01 Å, 2 Ba at 2.87–2.92 Å
O ×4; neighbours 2 Nb at 2.00 Å, 2 Ba at 2.74–2.76 Å
O ×8; neighbours 2 Nb at 1.88–2.15 Å, 3 Ba at 2.77–3.47 Å
O ×8; neighbours 2 Nb at 1.85–2.17 Å, 3 Ba at 2.79–3.50 Å
O ×2; neighbours 2 Co at 1.75–2.26 Å, 2 Ba at 2.86 Å
O ×2; neighbours 2 Nb at 1.82–2.19 Å, 2 Ba at 3.07 Å
O ×8; neighbours 2 Nb at 1.98–2.12 Å, 4 Ba at 2.76–3.34 Å
O ×8; neighbours 2 Nb at 1.99–2.03 Å, 4 Ba at 2.73–3.44 Å
Volume 629.5 Å³ per formula unit, formation energy −3194 kcal/mol